Relaxed crystal structures (calculated, ±1.2 kcal/mol per atom)

Mg6NiAl
Space group Amm2 (No. 38), 16 atoms in the conventional cell
Cell: a = 4.794 Å, b = 6.070 Å, c = 10.480 Å
Mg ×4 at 0.5000 0.7506 0.9160
Mg ×4 at 0.0000 0.7407 0.0873
Mg ×2 at 0.0000 0.5000 0.8312
Mg ×2 at 0.0000 0.5000 0.3250
Al ×2 at 0.5000 0.5000 0.6681
Ni ×2 at 0.5000 0.5000 0.1678
Volume 152.5 Å³ per formula unit, formation energy 6 kcal/mol

---

Li10CoFe9O20
Space group P2/m (No. 10), 40 atoms in the conventional cell
Cell: a = 5.855 Å, b = 2.919 Å, c = 20.872 Å, β = 97.74 °
Li ×1 at 0.0000 0.5000 0.0000
Li ×2 at 0.7977 0.0000 0.0967
Li ×2 at 0.6021 0.5000 0.1992
Li ×2 at 0.4007 0.0000 0.2984
Li ×1 at 0.0000 0.0000 0.5000
Li ×2 at 0.2007 0.5000 0.3994
Fe ×2 at 0.1011 0.5000 0.1973
Fe ×2 at 0.3065 0.0000 0.0974
Fe ×2 at 0.9022 0.0000 0.2986
Fe ×2 at 0.7006 0.5000 0.3992
Fe ×1 at 0.5000 0.0000 0.5000
Co ×1 at 0.5000 0.5000 0.0000
O ×2 at 0.7200 0.0000 0.9990
O ×2 at 0.4608 0.5000 0.9065
O ×2 at 0.0673 0.5000 0.0997
O ×2 at 0.8653 0.0000 0.2007
O ×2 at 0.3385 0.0000 0.1952
O ×2 at 0.1374 0.5000 0.2955
O ×2 at 0.9369 0.0000 0.3964
O ×2 at 0.6654 0.5000 0.3014
O ×2 at 0.4644 0.0000 0.4022
O ×2 at 0.7361 0.5000 0.4971
Volume 353.4 Å³ per formula unit, formation energy -1786 kcal/mol

---

In3Ga2N4
Space group P-1 (No. 2), 36 atoms in the conventional cell
Cell: a = 6.226 Å, b = 8.338 Å, c = 10.632 Å, α = 89.06 °, β = 86.27 °, γ = 89.99 °
In ×2 at 0.8402 0.5961 0.2249
In ×2 at 0.6676 0.6277 0.8132
In ×2 at 0.8299 0.8774 0.3534
In ×2 at 0.6735 0.8836 0.6434
In ×2 at 0.7485 0.5830 0.5143
In ×2 at 0.7481 0.9451 0.9976
Ga ×2 at 0.7464 0.2394 0.4980
Ga ×2 at 0.7558 0.2981 0.9974
Ga ×2 at 0.8325 0.2462 0.2424
Ga ×2 at 0.6593 0.2580 0.7537
N ×2 at 0.9213 0.3955 0.3855
N ×2 at 0.5657 0.3848 0.6059
N ×2 at 0.9438 0.1422 0.0843
N ×2 at 0.5543 0.1486 0.9148
N ×2 at 0.6766 0.1027 0.3599
N ×2 at 0.8227 0.1094 0.6425
N ×2 at 0.6699 0.4066 0.1480
N ×2 at 0.8299 0.4120 0.8463
Volume 137.7 Å³ per formula unit, formation energy 14 kcal/mol

---

Na3MgGaSiS2O12
Space group Cc (No. 9), 240 atoms in the conventional cell
Cell: a = 15.169 Å, b = 8.779 Å, c = 21.462 Å, β = 90.41 °
Na ×4 at 0.9982 0.3724 0.7445
Na ×4 at 0.1828 0.8053 0.7725
Na ×4 at 0.3283 0.3433 0.4136
Na ×4 at 0.0261 0.3106 0.4132
Na ×4 at 0.6534 0.3529 0.0685
Na ×4 at 0.9774 0.3205 0.0979
Na ×4 at 0.9969 0.0055 0.5012
Na ×4 at 0.8313 0.4967 0.1697
Na ×4 at 0.1708 0.4796 0.8333
Mg ×4 at 0.4933 0.5033 0.6458
Mg ×4 at 0.8397 0.4872 0.3138
Mg ×4 at 0.1632 0.5153 0.9800
Ga ×4 at 0.5155 0.5023 0.3494
Ga ×4 at 0.8266 0.5289 0.0162
Ga ×4 at 0.1498 0.5132 0.6801
Si ×4 at 0.0015 0.7083 0.7472
Si ×4 at 0.6911 0.6348 0.4162
Si ×4 at 0.0073 0.6470 0.0771
S ×4 at 0.1476 0.1528 0.7416
S ×4 at 0.3560 0.6385 0.7565
S ×4 at 0.8366 0.1938 0.4168
S ×4 at 0.9867 0.6523 0.4133
S ×4 at 0.1684 0.2097 0.0846
S ×4 at 0.3038 0.6321 0.0888
O ×4 at 0.0013 0.8086 0.6862
O ×4 at 0.6070 0.6022 0.6837
O ×4 at 0.9092 0.0941 0.7042
O ×4 at 0.0203 0.1868 0.3098
O ×4 at 0.3999 0.4102 0.3157
O ×4 at 0.0840 0.8631 0.2943
O ×4 at 0.8351 0.2914 0.3629
O ×4 at 0.9529 0.5866 0.3551
O ×4 at 0.7552 0.6000 0.3600
O ×4 at 0.8433 0.7164 0.9751
O ×4 at 0.7382 0.4199 0.9826
O ×4 at 0.9298 0.3902 0.9657
O ×4 at 0.1736 0.3237 0.0364
O ×4 at 0.2659 0.6045 0.0271
O ×4 at 0.0652 0.6204 0.0165
O ×4 at 0.1706 0.7212 0.6474
O ×4 at 0.0545 0.4364 0.6384
O ×4 at 0.2575 0.4591 0.6365
O ×4 at 0.0872 0.8811 0.5764
O ×4 at 0.9982 0.1731 0.5864
O ×4 at 0.3970 0.4108 0.5864
O ×4 at 0.9170 0.0979 0.4172
O ×4 at 0.9854 0.8211 0.4113
O ×4 at 0.5939 0.5523 0.4132
O ×4 at 0.9188 0.4049 0.2511
O ×4 at 0.8483 0.6935 0.2547
O ×4 at 0.7275 0.4356 0.2527
O ×4 at 0.7444 0.6036 0.0837
O ×4 at 0.7962 0.2942 0.1045
O ×4 at 0.9132 0.5483 0.0745
O ×4 at 0.2594 0.4050 0.9183
O ×4 at 0.1769 0.6814 0.9158
O ×4 at 0.0773 0.4012 0.9206
O ×4 at 0.0921 0.5947 0.7487
O ×4 at 0.1669 0.3174 0.7392
O ×4 at 0.2672 0.5739 0.7561
Volume 238.2 Å³ per formula unit, formation energy -1036 kcal/mol

---

ZrCoGa2
Space group I4mm (No. 107), 80 atoms in the conventional cell
Cell: a = 12.250 Å, c = 8.114 Å
Zr ×8 at 0.5000 0.7832 0.3760
Zr ×8 at 0.2009 0.7991 0.3656
Zr ×2 at 0.5000 0.5000 0.4459
Zr ×2 at 0.0000 0.0000 0.4845
Ga ×16 at 0.6408 0.8518 0.1146
Ga ×8 at 0.5000 0.6633 0.7026
Ga ×8 at 0.5000 0.8834 0.8533
Ga ×8 at 0.1326 0.8674 0.7109
Co ×8 at 0.5000 0.7163 0.0152
Co ×8 at 0.6625 0.3375 0.5217
Co ×4 at 0.5000 0.0000 0.6036
Volume 60.9 Å³ per formula unit, formation energy -56 kcal/mol
Same arrangement of atoms: HfCoGa2

---

Ta7Ru6B8
Space group P6/m (No. 175), 21 atoms in the conventional cell
Cell: a = 9.461 Å, c = 3.126 Å
Ta ×1 at 0.0000 0.0000 0.0000
Ta ×6 at 0.6371 0.9140 0.0000
B ×2 at 0.3333 0.6667 0.0000
B ×6 at 0.9342 0.7797 0.5000
Ru ×6 at 0.8454 0.4861 0.5000
Volume 242.3 Å³ per formula unit, formation energy -332 kcal/mol
Same arrangement of atoms: Nb7Ru6B8

---

CsEr2Ag3Te5
Space group Cmcm (No. 63), 44 atoms in the conventional cell
Cell: a = 4.486 Å, b = 16.191 Å, c = 18.255 Å
Cs ×4 at 0.5000 0.4438 0.2500
Er ×8 at 0.5000 0.3075 0.9053
Ag ×4 at 0.5000 0.1597 0.2500
Ag ×8 at 0.0000 0.4181 0.4636
Te ×8 at 0.0000 0.4340 0.8816
Te ×8 at 0.5000 0.3213 0.4285
Te ×4 at 0.0000 0.2576 0.2500
Volume 331.4 Å³ per formula unit, formation energy -267 kcal/mol

---

ZnBi2B2O7
Space group Pba2 (No. 32), 48 atoms in the conventional cell
Cell: a = 10.783 Å, b = 10.969 Å, c = 4.877 Å
Zn ×4 at 0.7400 0.2404 0.0699
Bi ×4 at 0.3187 0.0328 0.5777
Bi ×4 at 0.5148 0.3125 0.5793
B ×4 at 0.5156 0.8730 0.1238
B ×4 at 0.3841 0.4797 0.0827
O ×2 at 0.5000 0.5000 0.9577
O ×2 at 0.5000 0.0000 0.2116
O ×4 at 0.1975 0.9143 0.9341
O ×4 at 0.1987 0.1733 0.7359
O ×4 at 0.4784 0.1428 0.8266
O ×4 at 0.0852 0.2982 0.2512
O ×4 at 0.8682 0.3292 0.2666
O ×4 at 0.6353 0.4763 0.3384
Volume 144.2 Å³ per formula unit, formation energy -545 kcal/mol